## Relaxed crystal structures (calculated, from a machine-learned potential, ±4 kJ/mol per atom)

### Nb6UO16
Space group C2 (No. 5), 46 atoms in the conventional cell
Cell: a = 22.398 Å, b = 3.786 Å, c = 7.270 Å, β = 96.55 °
U ×2 at 0.5000 0.4872 0.5000
Nb ×4 at 0.4269 0.4707 0.9684
Nb ×4 at 0.3679 0.9538 0.6133
Nb ×4 at 0.2775 0.6058 0.1758
O ×4 at 0.4872 0.4756 0.1718
O ×4 at 0.4216 0.9726 0.8879
O ×4 at 0.4424 0.9912 0.4795
O ×4 at 0.3935 0.4686 0.6768
O ×4 at 0.3595 0.5129 0.0785
O ×4 at 0.2970 0.0532 0.7202
O ×4 at 0.3228 0.7647 0.3994
O ×4 at 0.2666 0.0980 0.0999
Volume 306.3 Å³ per formula unit, formation energy -6368 kJ/mol

---

### CsCrMo2O8
Space group P-3m1 (No. 164), 12 atoms in the conventional cell
Cell: a = 5.662 Å, c = 7.829 Å
Cs ×1 at 0.0000 0.0000 0.0000
Cr ×1 at 0.0000 0.0000 0.5000
Mo ×2 at 0.3333 0.6667 0.2843
O ×2 at 0.3333 0.6667 0.0642
O ×6 at 0.1610 0.8390 0.3533
Volume 217.3 Å³ per formula unit, formation energy -2496 kJ/mol

---

### KGaSe4O12
Space group P1 (No. 1), 18 atoms in the conventional cell
Cell: a = 7.133 Å, b = 7.214 Å, c = 7.276 Å, α = 61.91 °, β = 63.61 °, γ = 62.35 °
K ×1 at 0.1661 0.8310 0.4998
Ga ×1 at 0.4728 0.5409 0.9976
Se ×1 at 0.6308 0.0488 0.9949
Se ×1 at 0.5058 0.9954 0.6433
Se ×1 at 0.9679 0.3677 0.9894
Se ×1 at 0.0128 0.4923 0.3304
O ×1 at 0.0310 0.2428 0.4879
O ×1 at 0.8803 0.9085 0.9080
O ×1 at 0.7638 0.8618 0.5800
O ×1 at 0.9739 0.1191 0.1408
O ×1 at 0.2629 0.5256 0.2616
O ×1 at 0.6008 0.3207 0.8753
O ×1 at 0.7059 0.5360 0.0561
O ×1 at 0.3814 0.7948 0.7784
O ×1 at 0.4543 0.0255 0.9123
O ×1 at 0.5185 0.9909 0.2532
O ×1 at 0.1046 0.4591 0.0582
O ×1 at 0.0811 0.4244 0.7328
Volume 280.1 Å³ per formula unit, formation energy -1895 kJ/mol

---

### LiV4P7O24
Space group P-1 (No. 2), 72 atoms in the conventional cell
Cell: a = 10.079 Å, b = 10.143 Å, c = 10.603 Å, α = 108.11 °, β = 111.89 °, γ = 104.97 °
Li ×2 at 0.4569 0.8446 0.4321
V ×2 at 0.4870 0.3369 0.1116
V ×2 at 0.0026 0.3894 0.0768
V ×2 at 0.9818 0.8267 0.4141
V ×2 at 0.5002 0.9023 0.7477
P ×2 at 0.8020 0.0644 0.7348
P ×2 at 0.7418 0.6078 0.4761
P ×2 at 0.2354 0.2227 0.2330
P ×2 at 0.7404 0.9653 0.2441
P ×2 at 0.7343 0.1809 0.1192
P ×2 at 0.8068 0.3735 0.5668
P ×2 at 0.7517 0.5421 0.0535
O ×2 at 0.1161 0.0227 0.6255
O ×2 at 0.6197 0.9980 0.6521
O ×2 at 0.6306 0.7827 0.7996
O ×2 at 0.1572 0.3221 0.7894
O ×2 at 0.1462 0.9245 0.3770
O ×2 at 0.1312 0.6790 0.8388
O ×2 at 0.3701 0.7362 0.5324
O ×2 at 0.0894 0.6943 0.4685
O ×2 at 0.6607 0.5767 0.9267
O ×2 at 0.8747 0.4998 0.0127
O ×2 at 0.3650 0.5904 0.9506
O ×2 at 0.3802 0.7824 0.8248
O ×2 at 0.1594 0.5671 0.2698
O ×2 at 0.3559 0.9358 0.0456
O ×2 at 0.1497 0.2464 0.5028
O ×2 at 0.6620 0.8262 0.0974
O ×2 at 0.8490 0.9384 0.7805
O ×2 at 0.6257 0.9913 0.3002
O ×2 at 0.6013 0.5061 0.3247
O ×2 at 0.1180 0.2606 0.1380
O ×2 at 0.1632 0.4818 0.4682
O ×2 at 0.1242 0.7929 0.1212
O ×2 at 0.1853 0.8929 0.7802
O ×2 at 0.3228 0.3422 0.4077
Volume 432.8 Å³ per formula unit, formation energy -8853 kJ/mol